# Polymorphs of MgMn2Fe4O8 (calculated, ±10 kJ/mol)

A) Imm2, 166.9 Å³ per formula unit, relative energy 123.2 kJ/mol; a = 5.915 Å, b = 6.172 Å, c = 9.143 Å
   Mg: 4 O at 1.94–2.02 Å
   Mn: 4 O at 1.97–2.16 Å
   Fe: 5 to 6 O at 1.96–2.17 Å, 0 to 1 Fe at 2.53 Å
   O: 2 to 3 Fe at 1.96–2.17 Å, 1 Mn at 1.97–2.16 Å, 0 to 1 Mg at 1.94–2.02 Å
B) C2, 187.0 Å³ per formula unit, relative energy 414.2 kJ/mol; a = 8.244 Å, b = 8.258 Å, c = 6.790 Å, β = 126.0 °
   Mg: 4 O at 1.95 Å
   Mn: 4 O at 2.07–2.20 Å
   Fe: 5 O at 1.92–2.12 Å, 2 Fe at 2.39–2.62 Å
   O: 0 to 1 Mg at 1.95 Å, 2 to 3 Fe at 1.92–2.12 Å, 1 Mn at 2.07–2.20 Å
C) P1, 162.4 Å³ per formula unit, relative energy 0.0 kJ/mol; a = 5.962 Å, b = 5.977 Å, c = 6.014 Å, α = 102.5 °, β = 105.6 °, γ = 119.9 °
   Mg: 6 O at 1.99–2.16 Å
   Mn: 4 to 6 O at 1.93–2.44 Å, 0 to 1 Fe at 2.69 Å
   Fe: 4 to 6 O at 1.90–2.20 Å, 0 to 1 Mn at 2.69 Å
   O: 2 to 3 Fe at 1.90–2.20 Å, 0 to 2 Mn at 1.93–2.44 Å, 0 to 1 Mg at 1.99–2.16 Å
D) P-1, 160.8 Å³ per formula unit, relative energy 58.9 kJ/mol; a = 5.893 Å, b = 5.927 Å, c = 5.948 Å, α = 96.7 °, β = 109.1 °, γ = 119.5 °
   Mg: 6 O at 2.03–2.18 Å
   Mn: 5 O at 1.97–2.42 Å
   Fe: 6 O at 1.95–2.58 Å
   O: 3 Fe at 1.95–2.58 Å, 1 to 2 Mn at 1.97–2.42 Å, 0 to 1 Mg at 2.03–2.18 Å
E) P1, 162.1 Å³ per formula unit, relative energy 104.0 kJ/mol; a = 5.910 Å, b = 5.961 Å, c = 6.256 Å, α = 62.3 °, β = 62.5 °, γ = 60.7 °
   Mg: 6 O at 2.03–2.20 Å
   Mn: 6 O at 2.06–2.30 Å
   Fe: 4 to 6 O at 1.85–2.24 Å
   O: 2 to 3 Fe at 1.85–2.24 Å, 1 to 2 Mn at 2.06–2.30 Å, 0 to 1 Mg at 2.03–2.20 Å
F) P1, 162.2 Å³ per formula unit, relative energy 15.3 kJ/mol; a = 5.952 Å, b = 5.979 Å, c = 6.021 Å, α = 105.1 °, β = 104.1 °, γ = 119.3 °
   Mg: 6 O at 2.02–2.15 Å
   Mn: 6 O at 2.04–2.27 Å, 1 Mn at 2.70 Å, 0 to 1 Fe at 2.69 Å
   Fe: 4 to 6 O at 1.84–2.35 Å, 0 to 1 Mn at 2.69 Å
   O: 2 to 3 Fe at 1.84–2.35 Å, 0 to 2 Mn at 2.04–2.27 Å, 0 to 1 Mg at 2.02–2.15 Å

---

# Polymorphs of MgMn2FeWO6 (±7 meV/atom)

A) P1, 121.0 Å³ per formula unit, energy above the lowest 33 meV/atom; a = 5.222 Å, b = 5.229 Å, c = 5.822 Å, α = 64.9 °, β = 66.0 °, γ = 60.2 °
   Mg: 6 O at 2.00–2.11 Å
   Mn: 6 O at 2.05–2.48 Å, 0 to 1 W at 2.74 Å
   Fe: 6 O at 2.01–2.44 Å
   W: 6 O at 1.98–2.17 Å, 1 Mn at 2.74 Å
   O: 1 Mg at 2.00–2.11 Å, 2 Mn at 2.05–2.48 Å, 1 Fe at 2.01–2.44 Å, 1 W at 1.98–2.17 Å

B) P1, 120.0 Å³ per formula unit, energy above the lowest 42 meV/atom; a = 5.362 Å, b = 5.414 Å, c = 5.420 Å, α = 117.4 °, β = 103.3 °, γ = 107.5 °
   Mg: 6 O at 2.01–2.42 Å
   Mn: 5 to 6 O at 2.09–2.36 Å
   Fe: 6 O at 1.99–2.34 Å
   W: 6 O at 1.97–2.18 Å
   O: 1 W at 1.97–2.18 Å, 1 Mg at 2.01–2.42 Å, 1 to 2 Mn at 2.09–2.36 Å, 1 Fe at 1.99–2.34 Å

C) P1, 124.7 Å³ per formula unit, energy above the lowest 0 meV/atom; a = 5.297 Å, b = 5.299 Å, c = 5.913 Å, α = 65.4 °, β = 63.6 °, γ = 60.1 °
   Mg: 6 O at 2.05–2.16 Å
   Mn: 6 O at 2.03–2.59 Å
   Fe: 3 O at 1.93 Å
   W: 6 O at 1.99–2.11 Å
   O: 0 to 1 Fe at 1.93 Å, 1 W at 1.99–2.11 Å, 1 Mg at 2.05–2.16 Å, 2 Mn at 2.03–2.59 Å

---

# Polymorphs of MgMn2H4P2O10 (±3 kcal/mol)

1) P1, 191.6 Å³ per formula unit, relative energy 7.7 kcal/mol; a = 5.118 Å, b = 5.492 Å, c = 7.635 Å, α = 104.2 °, β = 105.3 °, γ = 102.3 °
   Mg: 6 O at 2.04–2.37 Å
   Mn: 5 to 6 O at 2.05–2.40 Å
   P: 4 O at 1.50–1.58 Å
   H: 1 O at 0.99–1.03 Å
   O: 0 to 1 P at 1.50–1.58 Å, 0 to 1 Mg at 2.04–2.37 Å, 1 to 2 Mn at 2.05–2.40 Å, 0 to 2 H at 0.99–1.03 Å

2) P1, 196.0 Å³ per formula unit, relative energy 0.0 kcal/mol; a = 5.276 Å, b = 5.509 Å, c = 7.598 Å, α = 103.9 °, β = 109.2 °, γ = 98.8 °
   Mg: 6 O at 2.05–2.13 Å
   Mn: 5 to 6 O at 2.03–2.41 Å
   P: 4 O at 1.50–1.57 Å
   H: 1 O at 0.97–1.02 Å
   O: 0 to 1 P at 1.50–1.57 Å, 0 to 1 Mg at 2.05–2.13 Å, 1 to 2 Mn at 2.03–2.41 Å, 0 to 2 H at 0.97–1.02 Å